## Crystal structure (computed, ±5 kJ/mol per atom)

### CrN2
Space group P1 (No. 1), 6 atoms in the conventional cell
Cell: a = 4.342 Å, b = 5.340 Å, c = 5.393 Å, α = 113.19 °, β = 91.34 °, γ = 112.92 °
Cr ×1 at 0.7623 0.5249 0.2868; neighbours 4 N at 1.66–1.87 Å
Cr ×1 at 0.9588 0.9178 0.9306; neighbours 4 N at 1.68–1.95 Å
N ×1 at 0.9290 0.8497 0.5725; neighbours 2 Cr at 1.66–1.81 Å
N ×1 at 0.0072 0.2968 0.2290; neighbours 1 N at 1.25 Å, 2 Cr at 1.85–1.95 Å
N ×1 at 0.2931 0.2926 0.2297; neighbours 1 N at 1.25 Å, 2 Cr at 1.87–1.95 Å
N ×1 at 0.7996 0.6182 0.0014; neighbours 2 Cr at 1.68–1.79 Å
Volume 51.8 Å³ per formula unit, formation energy 147 kJ/mol

## Crystal structures (±1.2 kcal/mol per atom)

### CrN2
Space group P1 (No. 1), 48 atoms in the conventional cell
Cell: a = 7.284 Å, b = 9.974 Å, c = 10.281 Å, α = 78.93 °, β = 86.89 °, γ = 87.33 °
Cr ×1 at 0.7222 0.7217 0.4226; neighbours 5 N at 1.77–2.16 Å, 1 Cr at 2.48 Å
Cr ×1 at 0.6462 0.4772 0.4732; neighbours 4 N at 1.78–1.91 Å, 3 Cr at 2.48–2.54 Å
Cr ×1 at 0.3125 0.5376 0.5192; neighbours 5 N at 1.82–2.33 Å, 3 Cr at 2.43–2.52 Å
Cr ×1 at 0.2731 0.6182 0.2833; neighbours 6 N at 1.95–2.18 Å, 1 Cr at 2.43 Å
Cr ×1 at 0.8443 0.4449 0.2236; neighbours 6 N at 1.92–2.11 Å, 2 Cr at 2.54–2.58 Å
Cr ×1 at 0.0357 0.2786 0.3852; neighbours 5 N at 1.71–2.18 Å, 1 Cr at 2.54 Å
Cr ×1 at 0.9316 0.5787 0.7115; neighbours 4 N at 1.62–1.91 Å, 2 Cr at 2.54–2.60 Å
Cr ×1 at 0.1398 0.7659 0.5948; neighbours 6 N at 1.79–2.16 Å, 2 Cr at 2.51–2.54 Å
Cr ×1 at 0.4698 0.9676 0.5892; neighbours 5 N at 1.55–2.08 Å
Cr ×1 at 0.2933 0.6413 0.7977; neighbours 4 N at 1.62–1.92 Å, 1 Cr at 2.51 Å
Cr ×1 at 0.6876 0.2329 0.3597; neighbours 4 N at 1.73–1.94 Å, 1 Cr at 2.58 Å
Cr ×1 at 0.5052 0.4299 0.0475; neighbours 5 N at 1.64–2.08 Å, 1 Cr at 2.55 Å
Cr ×1 at 0.8721 0.9497 0.4577; neighbours 4 N at 1.77–1.93 Å
Cr ×1 at 0.6068 0.4796 0.7192; neighbours 4 N at 1.85–1.97 Å, 2 Cr at 2.54–2.60 Å
Cr ×1 at 0.3704 0.2908 0.5013; neighbours 4 N at 1.85–1.90 Å, 1 Cr at 2.52 Å
Cr ×1 at 0.1564 0.4693 0.0634; neighbours 6 N at 1.93–2.58 Å, 1 Cr at 2.55 Å
N ×1 at 0.8510 0.6323 0.2636; neighbours 1 N at 1.21 Å, 2 Cr at 1.99–2.16 Å
N ×1 at 0.8764 0.9082 0.9685; neighbours 1 N at 1.10 Å
N ×1 at 0.3373 0.9126 0.0846; neighbours 1 N at 1.10 Å
N ×1 at 0.1503 0.7307 0.4130; neighbours 1 N at 1.29 Å, 3 Cr at 1.96–2.33 Å
N ×1 at 0.9841 0.7814 0.4192; neighbours 1 N at 1.29 Å, 3 Cr at 1.93–2.16 Å
N ×1 at 0.7589 0.8415 0.9937; neighbours 1 N at 1.10 Å
N ×1 at 0.3176 0.8134 0.1503; neighbours 1 N at 1.10 Å, 1 Cr at 2.18 Å
N ×1 at 0.0087 0.6129 0.2276; neighbours 1 N at 1.21 Å, 3 Cr at 2.04–2.58 Å
N ×1 at 0.8906 0.4623 0.0353; neighbours 1 N at 1.25 Å, 2 Cr at 1.92–1.98 Å
N ×1 at 0.1677 0.1764 0.5311; neighbours 1 N at 1.30 Å, 2 Cr at 1.88–1.92 Å
N ×1 at 0.8050 0.4414 0.8341; neighbours 1 N at 1.32 Å, 2 Cr at 1.89–1.91 Å
N ×1 at 0.0855 0.9585 0.5563; neighbours 1 N at 1.27 Å, 2 Cr at 1.91 Å
N ×1 at 0.4958 0.6240 0.3909; neighbours 4 Cr at 1.88–2.03 Å
N ×1 at 0.4798 0.3897 0.6095; neighbours 4 Cr at 1.85–1.99 Å
N ×1 at 0.6435 0.8680 0.4865; neighbours 3 Cr at 1.77–1.96 Å
N ×1 at 0.1766 0.5589 0.6710; neighbours 4 Cr at 1.82–2.07 Å
N ×1 at 0.8258 0.3679 0.4224; neighbours 4 Cr at 1.78–2.04 Å
N ×1 at 0.3751 0.5284 0.1413; neighbours 3 Cr at 1.72–1.98 Å
N ×1 at 0.7702 0.4361 0.9619; neighbours 2 N at 1.25–1.32 Å, 1 Cr at 2.08 Å
N ×1 at 0.9012 0.1185 0.3699; neighbours 3 Cr at 1.77–1.95 Å
N ×1 at 0.1588 0.6453 0.9278; neighbours 2 Cr at 1.62–2.02 Å
N ×1 at 0.1999 0.0458 0.5718; neighbours 2 N at 1.27–1.30 Å, 1 Cr at 2.08 Å
N ×1 at 0.7683 0.5758 0.5751; neighbours 4 Cr at 1.85–1.97 Å
N ×1 at 0.2202 0.4365 0.4104; neighbours 4 Cr at 1.82–2.18 Å
N ×1 at 0.5707 0.0047 0.7058; neighbours 1 Cr at 1.55 Å
N ×1 at 0.4879 0.5453 0.8593; neighbours 3 Cr at 1.75–2.06 Å
N ×1 at 0.5094 0.1433 0.4491; neighbours 3 Cr at 1.73–2.06 Å
N ×1 at 0.3397 0.3390 0.0122; neighbours 2 Cr at 1.64–1.94 Å
N ×1 at 0.0773 0.3426 0.2204; neighbours 3 Cr at 1.71–1.94 Å
N ×1 at 0.9143 0.7414 0.7125; neighbours 2 Cr at 1.62–1.98 Å
N ×1 at 0.3377 0.8036 0.6746; neighbours 3 Cr at 1.79–1.97 Å
N ×1 at 0.6480 0.3297 0.2012; neighbours 3 Cr at 1.76–2.01 Å
Volume 45.7 Å³ per formula unit, formation energy 19 kcal/mol

### Na2CaV12O36
Space group P1 (No. 1), 51 atoms in the conventional cell
Cell: a = 7.164 Å, b = 7.700 Å, c = 13.434 Å, α = 85.74 °, β = 74.82 °, γ = 62.78 °
Na ×1 at 0.9676 0.5022 0.2921; neighbours 6 O at 2.28–2.45 Å
Na ×1 at 0.4801 0.5017 0.2925; neighbours 6 O at 2.25–2.45 Å
Ca ×1 at 0.5369 0.5303 0.7012; neighbours 7 O at 2.22–2.59 Å
V ×1 at 0.7545 0.7946 0.9379; neighbours 6 O at 1.64–2.29 Å
V ×1 at 0.2440 0.8091 0.9464; neighbours 6 O at 1.62–2.33 Å
V ×1 at 0.7611 0.1612 0.0556; neighbours 6 O at 1.60–2.36 Å
V ×1 at 0.2681 0.1628 0.0534; neighbours 6 O at 1.60–2.33 Å
V ×1 at 0.2890 0.1938 0.4763; neighbours 6 O at 1.59–2.25 Å
V ×1 at 0.8012 0.1845 0.4650; neighbours 6 O at 1.62–2.06 Å
V ×1 at 0.1781 0.8538 0.5356; neighbours 6 O at 1.60–2.04 Å
V ×1 at 0.6772 0.8572 0.5423; neighbours 6 O at 1.59–2.15 Å
V ×1 at 0.0868 0.8857 0.1862; neighbours 6 O at 1.60–2.31 Å
V ×1 at 0.5588 0.9248 0.2053; neighbours 5 O at 1.63–2.08 Å
V ×1 at 0.4353 0.1034 0.8131; neighbours 6 O at 1.61–2.29 Å
V ×1 at 0.9282 0.1057 0.8168; neighbours 6 O at 1.62–2.20 Å
O ×1 at 0.1809 0.0535 0.8398; neighbours 3 V at 1.77–2.23 Å
O ×1 at 0.7015 0.0152 0.8223; neighbours 3 V at 1.74–2.18 Å
O ×1 at 0.3028 0.9561 0.1668; neighbours 3 V at 1.81–2.10 Å
O ×1 at 0.8233 0.9491 0.1622; neighbours 3 V at 1.83–2.06 Å
O ×1 at 0.8856 0.6157 0.8433; neighbours 1 V at 1.69 Å
O ×1 at 0.3754 0.6182 0.8676; neighbours 1 V at 1.62 Å, 1 Ca at 2.22 Å
O ×1 at 0.6132 0.3458 0.1355; neighbours 1 V at 1.60 Å, 1 Na at 2.25 Å
O ×1 at 0.1552 0.3479 0.1333; neighbours 1 V at 1.60 Å, 1 Na at 2.28 Å
O ×1 at 0.2316 0.7123 0.0643; neighbours 2 V at 1.70–1.93 Å
O ×1 at 0.7996 0.6292 0.0253; neighbours 1 V at 1.64 Å
O ×1 at 0.2992 0.2644 0.9336; neighbours 2 V at 1.74–1.86 Å
O ×1 at 0.7456 0.2629 0.9360; neighbours 2 V at 1.74–1.87 Å
O ×1 at 0.1367 0.7089 0.2620; neighbours 1 V at 1.60 Å, 2 Na at 2.36 Å
O ×1 at 0.6502 0.7001 0.2407; neighbours 1 V at 1.63 Å, 2 Na at 2.32 Å
O ×1 at 0.4140 0.2716 0.7312; neighbours 1 V at 1.61 Å, 1 Ca at 2.49 Å
O ×1 at 0.8568 0.2850 0.7414; neighbours 1 V at 1.62 Å, 1 Ca at 2.38 Å
O ×1 at 0.1535 0.3521 0.5707; neighbours 1 V at 1.59 Å
O ×1 at 0.6764 0.3899 0.5333; neighbours 1 V at 1.62 Å, 1 Ca at 2.33 Å
O ×1 at 0.2939 0.6703 0.4542; neighbours 1 V at 1.60 Å, 1 Na at 2.35 Å
O ×1 at 0.8153 0.6846 0.4550; neighbours 1 V at 1.59 Å, 1 Na at 2.40 Å
O ×1 at 0.8801 0.9471 0.5435; neighbours 3 V at 1.88–1.96 Å
O ×1 at 0.3995 0.9202 0.5276; neighbours 3 V at 1.85–2.02 Å
O ×1 at 0.5753 0.1199 0.4817; neighbours 3 V at 1.86–2.00 Å
O ×1 at 0.0854 0.1079 0.4683; neighbours 3 V at 1.86–1.99 Å
O ×1 at 0.9239 0.0558 0.3179; neighbours 1 O at 1.46 Å, 2 V at 2.02–2.06 Å
O ×1 at 0.4435 0.0625 0.3135; neighbours 2 V at 1.65–2.25 Å
O ×1 at 0.5151 0.8758 0.7035; neighbours 1 O at 1.48 Å, 2 V at 2.14 Å, 1 Ca at 2.59 Å
O ×1 at 0.0778 0.9398 0.6886; neighbours 1 O at 1.45 Å, 2 V at 1.96–2.04 Å
O ×1 at 0.5674 0.0463 0.0619; neighbours 4 V at 1.94–2.29 Å
O ×1 at 0.0487 0.0950 0.0522; neighbours 4 V at 1.87–2.33 Å
O ×1 at 0.9581 0.8893 0.9354; neighbours 4 V at 1.89–2.36 Å
O ×1 at 0.4592 0.8866 0.9410; neighbours 4 V at 1.88–2.33 Å
O ×1 at 0.2480 0.3690 0.3798; neighbours 1 V at 1.78 Å, 2 Na at 2.35–2.38 Å
O ×1 at 0.8181 0.2678 0.3339; neighbours 1 O at 1.46 Å, 1 V at 1.82 Å, 2 Na at 2.45 Å
O ×1 at 0.1906 0.7331 0.6588; neighbours 1 O at 1.45 Å, 1 V at 1.84 Å, 1 Ca at 2.45 Å
O ×1 at 0.7351 0.7200 0.6572; neighbours 1 O at 1.48 Å, 1 V at 1.83 Å, 1 Ca at 2.41 Å
Volume 635.2 Å³ per formula unit, formation energy −2461 kcal/mol